Crystal structures of HoFe6Ga6 (calculated, machine-learned potential, ±7 meV/atom)

1) Immm, 183.3 Å³ per formula unit, relative energy 0 meV/atom
   Ho: 8 Ga at 2.83–2.97 Å, 12 Fe at 3.24–3.27 Å
   Ga: 6 Fe at 2.53–2.60 Å, 2 Ga at 2.86 Å, 2 Ho at 2.97 Å
   Ga: 6 Fe at 2.56–2.59 Å, 3 Ga at 2.69–2.86 Å, 1 Ho at 2.97 Å
   Ga: 6 Fe at 2.59–2.62 Å, 1 Ga at 2.82 Å, 1 Ho at 2.83 Å
   Fe: 4 Fe at 2.50 Å, 6 Ga at 2.53–2.59 Å, 2 Ho at 3.27 Å
   Fe: 4 Fe at 2.50 Å, 6 Ga at 2.56–2.62 Å, 2 Ho at 3.24 Å

2) Fmmm, 189.2 Å³ per formula unit, relative energy 131 meV/atom
   Ho: 8 Ga at 3.00–3.27 Å, 12 Fe at 3.16–3.31 Å
   Ga: 4 Fe at 2.55 Å, 6 Ga at 2.59–2.77 Å, 2 Ho at 3.27 Å
   Ga: 6 Fe at 2.52–2.91 Å, 3 Ga at 2.56–2.77 Å, 1 Ho at 3.00 Å
   Fe: 4 Fe at 2.47–2.61 Å, 6 Ga at 2.55–2.91 Å, 2 Ho at 3.16 Å
   Fe: 6 Fe at 2.49–2.59 Å, 4 Ga at 2.52 Å, 2 Ho at 3.31 Å


Relaxed crystal structures (±0.05 eV/atom)

Ho2SiGe
Space group Amm2 (No. 38), 8 atoms in the conventional cell
Cell: a = 3.862 Å, b = 4.207 Å, c = 10.480 Å
Ho ×2 at 0.5000 0.5000 0.3609; neighbours 4 Si at 2.92 Å, 3 Ge at 2.94–3.12 Å, 10 Ho at 3.51–4.21 Å
Ho ×2 at 0.0000 0.0000 0.1405; neighbours 3 Si at 2.91–3.14 Å, 4 Ge at 2.92 Å, 10 Ho at 3.51–4.21 Å
Si ×2 at 0.0000 0.0000 0.4184; neighbours 2 Ge at 2.57 Å, 7 Ho at 2.91–3.14 Å
Ge ×2 at 0.5000 0.5000 0.0803; neighbours 2 Si at 2.57 Å, 7 Ho at 2.92–3.12 Å
Volume 85.1 Å³ per formula unit, formation energy −0.926 eV/atom

LiFeP4O12
Space group C2/c (No. 15), 72 atoms in the conventional cell
Cell: a = 15.187 Å, b = 7.243 Å, c = 9.486 Å, β = 122.47 °
Li ×4 at 0.0000 0.3031 0.7500; neighbours 6 O at 1.86–2.37 Å
Fe ×4 at 0.5000 0.6409 0.2500; neighbours 6 O at 1.99–2.04 Å
P ×8 at 0.3690 0.0771 0.8634; neighbours 4 O at 1.46–1.59 Å
P ×8 at 0.3638 0.3315 0.3368; neighbours 4 O at 1.48–1.58 Å
O ×8 at 0.6136 0.6453 0.4915; neighbours 1 P at 1.48 Å, 1 Fe at 2.00 Å
O ×8 at 0.1383 0.3777 0.7127; neighbours 2 P at 1.58 Å, 1 Li at 2.37 Å
O ×8 at 0.0984 0.7059 0.7228; neighbours 1 P at 1.49 Å, 1 Fe at 1.99 Å
O ×8 at 0.2509 0.3938 0.2023; neighbours 2 P at 1.56–1.59 Å
O ×8 at 0.0641 0.0804 0.7047; neighbours 1 P at 1.49 Å, 1 Fe at 2.04 Å, 1 Li at 2.05 Å
O ×8 at 0.0744 0.4255 0.9540; neighbours 1 P at 1.46 Å, 1 Li at 1.86 Å
Volume 220.1 Å³ per formula unit, formation energy −2.357 eV/atom

Mg2Sn
Space group Fd-3m (No. 227), 24 atoms in the conventional cell, origin choice 2
Cell: a = 8.239 Å
Mg ×16 at 0.0000 0.5000 0.0000; neighbours 6 Mg at 2.91 Å, 6 Sn at 3.42 Å
Sn ×8 at 0.3750 0.3750 0.8750; neighbours 12 Mg at 3.42 Å
Volume 69.9 Å³ per formula unit, formation energy 0.026 eV/atom

Li2NiTi4P4O20
Space group P2_1/c (No. 14), 62 atoms in the conventional cell
Cell: a = 7.353 Å, b = 7.202 Å, c = 14.681 Å, β = 119.86 °
Li ×4 at 0.7330 0.9856 0.7448; neighbours 6 O at 2.01–2.31 Å
Ti ×4 at 0.9578 0.2099 0.6266; neighbours 6 O at 1.67–2.29 Å
Ti ×4 at 0.4580 0.2654 0.6192; neighbours 6 O at 1.75–2.16 Å
Ni ×2 at 0.0000 0.5000 0.5000; neighbours 6 O at 2.03–2.14 Å
P ×4 at 0.7499 0.6242 0.6244; neighbours 4 O at 1.52–1.56 Å
P ×4 at 0.2532 0.8651 0.6287; neighbours 4 O at 1.52–1.55 Å
O ×4 at 0.8481 0.7470 0.7224; neighbours 1 P at 1.53 Å, 1 Ti at 1.97 Å, 1 Li at 2.01 Å
O ×4 at 0.3527 0.7370 0.7235; neighbours 1 P at 1.52 Å, 1 Ti at 2.03 Å, 1 Li at 2.05 Å
O ×4 at 0.7417 0.1527 0.6311; neighbours 2 Ti at 1.67–2.16 Å, 1 Li at 2.09 Å
O ×4 at 0.0708 0.9738 0.6248; neighbours 1 P at 1.53 Å, 1 Ti at 1.90 Å
O ×4 at 0.2313 0.3443 0.6177; neighbours 2 Ti at 1.75–2.29 Å, 1 Ni at 2.05 Å, 1 Li at 2.16 Å
O ×4 at 0.5820 0.5033 0.6258; neighbours 1 P at 1.52 Å, 1 Ti at 1.92 Å
O ×4 at 0.9213 0.5000 0.6217; neighbours 1 P at 1.56 Å, 1 Ti at 2.10 Å, 1 Ni at 2.14 Å, 1 Li at 2.31 Å
O ×4 at 0.4187 0.9956 0.6310; neighbours 1 P at 1.52 Å, 1 Ti at 1.99 Å, 1 Li at 2.07 Å
O ×4 at 0.6561 0.7503 0.5290; neighbours 1 P at 1.52 Å, 1 Ti at 1.91 Å
O ×4 at 0.1622 0.7422 0.5292; neighbours 1 P at 1.55 Å, 1 Ti at 2.03 Å, 1 Ni at 2.03 Å
Volume 337.1 Å³ per formula unit, formation energy −2.805 eV/atom

Na2InGeP3O12
Space group Cc (No. 9), 76 atoms in the conventional cell
Cell: a = 14.827 Å, b = 8.611 Å, c = 8.710 Å, β = 123.91 °
Na ×4 at 0.5126 0.0998 0.7607; neighbours 8 O at 2.27–2.76 Å
Na ×4 at 0.2510 0.2310 0.4966; neighbours 6 O at 2.36–2.73 Å
In ×4 at 0.1044 0.2471 0.0594; neighbours 6 O at 2.00–2.12 Å
Ge ×4 at 0.3978 0.2545 0.9411; neighbours 6 O at 1.86–1.95 Å
P ×4 at 0.1470 0.3789 0.7371; neighbours 4 O at 1.50–1.57 Å
P ×4 at 0.4891 0.4571 0.7476; neighbours 4 O at 1.49–1.56 Å
P ×4 at 0.3619 0.9033 0.7629; neighbours 4 O at 1.50–1.56 Å
O ×4 at 0.1212 0.3729 0.8808; neighbours 1 P at 1.50 Å, 1 In at 2.02 Å, 1 Na at 2.37 Å
O ×4 at 0.0553 0.0448 0.9238; neighbours 1 P at 1.49 Å, 1 In at 2.00 Å
O ×4 at 0.9531 0.3486 0.9518; neighbours 1 P at 1.51 Å, 1 In at 2.08 Å, 1 Na at 2.36 Å
O ×4 at 0.3818 0.1328 0.1084; neighbours 1 P at 1.56 Å, 1 Ge at 1.91 Å, 1 Na at 2.58 Å
O ×4 at 0.4262 0.4380 0.0740; neighbours 1 P at 1.55 Å, 1 Ge at 1.86 Å
O ×4 at 0.5470 0.1889 0.0519; neighbours 1 P at 1.57 Å, 1 Ge at 1.94 Å, 1 Na at 2.42 Å
O ×4 at 0.2588 0.1608 0.2310; neighbours 1 P at 1.50 Å, 1 In at 2.05 Å, 1 Na at 2.45 Å
O ×4 at 0.0669 0.1573 0.2445; neighbours 1 P at 1.53 Å, 1 In at 2.12 Å, 2 Na at 2.27–2.45 Å
O ×4 at 0.1668 0.4506 0.2239; neighbours 1 P at 1.51 Å, 1 In at 2.12 Å, 2 Na at 2.52–2.73 Å
O ×4 at 0.2459 0.2809 0.7844; neighbours 1 P at 1.54 Å, 1 Ge at 1.89 Å, 1 Na at 2.59 Å
O ×4 at 0.4014 0.3601 0.7518; neighbours 1 P at 1.56 Å, 1 Ge at 1.91 Å, 2 Na at 2.37–2.76 Å
O ×4 at 0.3617 0.0839 0.7683; neighbours 1 P at 1.56 Å, 1 Ge at 1.95 Å, 2 Na at 2.28–2.36 Å
Volume 230.7 Å³ per formula unit, formation energy −2.353 eV/atom

Zr9S2
Space group I4_1/amd (No. 141), 88 atoms in the conventional cell, origin choice 2
Cell: a = 9.703 Å, c = 19.223 Å
Zr ×16 at 0.0000 0.3971 0.3022; neighbours 2 S at 2.73 Å, 12 Zr at 2.85–3.52 Å
Zr ×16 at 0.5000 0.5797 0.0686; neighbours 2 S at 2.65 Å, 12 Zr at 3.05–3.63 Å
Zr ×16 at 0.0000 0.9711 0.1414; neighbours 2 S at 2.71 Å, 12 Zr at 3.10–3.67 Å
Zr ×8 at 0.0000 0.2500 0.0132; neighbours 14 Zr at 3.00–3.67 Å
Zr ×16 at 0.1807 0.5000 0.0000; neighbours 2 S at 2.57 Å, 10 Zr at 3.00–3.45 Å
S ×16 at 0.2725 0.0225 0.1250; neighbours 8 Zr at 2.57–2.73 Å
Volume 226.2 Å³ per formula unit, formation energy −0.696 eV/atom

Mo8NiP3
Space group Cm (No. 8), 96 atoms in the conventional cell
Cell: a = 4.762 Å, b = 41.152 Å, c = 7.280 Å, β = 109.03 °
Ni ×2 at 0.5897 0.0000 0.0905; neighbours 2 P at 2.32 Å, 2 Ni at 2.69 Å, 9 Mo at 2.78–3.07 Å
Ni ×4 at 0.1434 0.1671 0.1254; neighbours 2 P at 2.27 Å, 11 Mo at 2.68–3.41 Å
Ni ×2 at 0.9986 0.0000 0.9081; neighbours 2 P at 2.28 Å, 2 Ni at 2.69 Å, 9 Mo at 2.76–3.12 Å
Mo ×2 at 0.2110 0.0000 0.3107; neighbours 2 P at 2.48 Å, 9 Mo at 2.55–3.14 Å, 3 Ni at 2.77–2.87 Å
Mo ×4 at 0.7258 0.1666 0.3233; neighbours 2 P at 2.46 Å, 10 Mo at 2.58–3.11 Å, 2 Ni at 2.68–2.81 Å
Mo ×2 at 0.3954 0.0000 0.6817; neighbours 2 P at 2.45 Å, 9 Mo at 2.55–3.15 Å, 3 Ni at 2.81–2.88 Å
Mo ×4 at 0.9223 0.1659 0.6983; neighbours 2 P at 2.44 Å, 11 Mo at 2.58–3.15 Å, 1 Ni at 2.94 Å
Mo ×4 at 0.8463 0.9695 0.4954; neighbours 2 P at 2.45 Å, 10 Mo at 2.51–3.15 Å, 2 Ni at 3.07–3.12 Å
Mo ×4 at 0.3471 0.1355 0.4962; neighbours 2 P at 2.50 Å, 11 Mo at 2.55–3.17 Å, 1 Ni at 2.87 Å
Mo ×4 at 0.8527 0.3025 0.5002; neighbours 2 P at 2.49 Å, 11 Mo at 2.55–3.18 Å, 1 Ni at 2.87 Å
Mo ×4 at 0.9043 0.0582 0.1427; neighbours 4 P at 2.44–2.59 Å, 9 Mo at 2.78–3.14 Å, 2 Ni at 2.79–3.06 Å
Mo ×4 at 0.4098 0.2261 0.1476; neighbours 4 P at 2.45–2.53 Å, 1 Ni at 2.72 Å, 10 Mo at 2.76–3.16 Å
Mo ×4 at 0.9016 0.3930 0.1429; neighbours 4 P at 2.44–2.50 Å, 10 Mo at 2.74–3.16 Å, 1 Ni at 2.75 Å
Mo ×4 at 0.2590 0.9426 0.8535; neighbours 4 P at 2.44–2.49 Å, 2 Ni at 2.76–3.04 Å, 9 Mo at 2.78–3.24 Å
Mo ×4 at 0.7491 0.1052 0.8455; neighbours 4 P at 2.44–2.48 Å, 10 Mo at 2.77–3.16 Å, 1 Ni at 3.41 Å
Mo ×4 at 0.2556 0.2737 0.8518; neighbours 4 P at 2.44–2.48 Å, 10 Mo at 2.77–3.16 Å, 1 Ni at 3.31 Å
Mo ×4 at 0.5312 0.1656 0.9203; neighbours 4 P at 2.46–3.04 Å, 2 Ni at 2.73–2.81 Å, 9 Mo at 2.77–3.18 Å
Mo ×4 at 0.3468 0.9325 0.4981; neighbours 3 P at 2.46–3.12 Å, 11 Mo at 2.72–3.14 Å
Mo ×4 at 0.8452 0.0996 0.4910; neighbours 4 P at 2.44–3.26 Å, 11 Mo at 2.72–3.24 Å
Mo ×4 at 0.3545 0.2666 0.4994; neighbours 4 P at 2.44–3.26 Å, 11 Mo at 2.74–3.14 Å
P ×4 at 0.4412 0.0474 0.2057; neighbours 1 Ni at 2.32 Å, 8 Mo at 2.44–3.17 Å
P ×4 at 0.9415 0.2130 0.2018; neighbours 1 Ni at 2.27 Å, 9 Mo at 2.45–3.26 Å
P ×4 at 0.4324 0.3793 0.1918; neighbours 1 Ni at 2.28 Å, 8 Mo at 2.44–2.92 Å
P ×4 at 0.7339 0.9539 0.7901; neighbours 1 Ni at 2.28 Å, 8 Mo at 2.44–3.26 Å
P ×4 at 0.2264 0.1170 0.7892; neighbours 9 Mo at 2.44–3.12 Å
P ×4 at 0.7321 0.2857 0.7950; neighbours 9 Mo at 2.44–3.23 Å
Volume 168.6 Å³ per formula unit, formation energy −0.367 eV/atom

LuTaRu2
Space group Fm-3m (No. 225), 16 atoms in the conventional cell
Cell: a = 6.417 Å
Lu ×4 at 0.0000 0.0000 0.0000; neighbours 8 Ru at 2.78 Å, 6 Ta at 3.21 Å, 12 Lu at 4.54 Å
Ta ×4 at 0.5000 0.5000 0.5000; neighbours 8 Ru at 2.78 Å, 6 Lu at 3.21 Å
Ru ×8 at 0.2500 0.7500 0.2500; neighbours 4 Lu at 2.78 Å, 4 Ta at 2.78 Å, 6 Ru at 3.21 Å
Volume 66.1 Å³ per formula unit, formation energy −0.511 eV/atom
Same arrangement of atoms: DyRh2In, AcRh2Hg, PmRh2Hg, TbYRh2


Ho3Q4Ge13 in Pm-3n (No. 223): Q = Co, Rh and Ir (±5 kJ/mol per atom)

- Ho3Co4Ge13: a 8.682 Å, volume per formula unit 327.2 Å³, Q–Ge distance 2.38 Å, formation energy from the elements -843 kJ/mol
- Ho3Rh4Ge13: a 8.880 Å, volume per formula unit 350.1 Å³, Q–Ge distance 2.46 Å, formation energy from the elements -1127 kJ/mol
- Ho3Ir4Ge13: a 8.906 Å, volume per formula unit 353.2 Å³, Q–Ge distance 2.47 Å, formation energy from the elements -1062 kJ/mol